## Relaxed crystal structures (computed, machine-learned potential, ±3 kJ/mol per atom)

### Na2La2P2SO12
Space group Cc (No. 9), 76 atoms in the conventional cell
Cell: a = 15.888 Å, b = 9.120 Å, c = 9.166 Å, β = 123.31 °
Na ×4 at 0.1825 0.0989 0.7440; neighbours 7 O at 2.34–2.87 Å
Na ×4 at 0.7909 0.7196 0.4575; neighbours 6 O at 2.34–2.61 Å
La ×4 at 0.0610 0.2367 0.0346; neighbours 8 O at 2.33–3.08 Å
La ×4 at 0.9163 0.7599 0.9431; neighbours 7 O at 2.36–2.73 Å
P ×4 at 0.0185 0.9572 0.7926; neighbours 4 O at 1.52–1.56 Å
P ×4 at 0.8229 0.4254 0.6896; neighbours 4 O at 1.53–1.54 Å
S ×4 at 0.1557 0.4343 0.7785; neighbours 4 O at 1.46–1.48 Å
O ×4 at 0.1413 0.3837 0.9143; neighbours 1 S at 1.46 Å, 1 La at 2.49 Å
O ×4 at 0.0308 0.9594 0.9731; neighbours 1 P at 1.56 Å, 1 Na at 2.38 Å, 2 La at 2.48–2.58 Å
O ×4 at 0.9073 0.3573 0.8621; neighbours 1 P at 1.53 Å, 1 La at 2.33 Å, 1 Na at 2.54 Å
O ×4 at 0.8328 0.6136 0.0377; neighbours 1 P at 1.53 Å, 1 La at 2.36 Å, 1 Na at 2.43 Å
O ×4 at 0.9994 0.8798 0.2358; neighbours 1 P at 1.55 Å, 2 La at 2.50–2.58 Å, 1 Na at 2.87 Å
O ×4 at 0.0677 0.6072 0.1046; neighbours 1 S at 1.48 Å, 1 La at 2.45 Å
O ×4 at 0.2228 0.1280 0.1573; neighbours 1 P at 1.53 Å, 1 La at 2.38 Å, 2 Na at 2.43–2.48 Å
O ×4 at 0.1130 0.0981 0.3069; neighbours 1 P at 1.52 Å, 2 Na at 2.34–2.61 Å, 1 La at 2.50 Å
O ×4 at 0.1668 0.4052 0.2861; neighbours 1 S at 1.47 Å, 1 Na at 2.41 Å, 1 La at 2.50 Å
O ×4 at 0.2459 0.3655 0.8002; neighbours 1 S at 1.47 Å, 1 La at 2.46 Å, 1 Na at 2.57 Å
O ×4 at 0.9310 0.8538 0.6747; neighbours 1 P at 1.53 Å, 1 Na at 2.36 Å, 2 La at 2.73–3.08 Å
O ×4 at 0.8260 0.5941 0.7072; neighbours 1 P at 1.54 Å, 2 Na at 2.34–2.48 Å, 1 La at 2.37 Å
Volume 277.5 Å³ per formula unit, formation energy -5190 kJ/mol

---

### Na3La2Sc2P3S3O24
Space group P1 (No. 1), 111 atoms in the conventional cell
Cell: a = 8.730 Å, b = 8.764 Å, c = 23.022 Å, α = 88.40 °, β = 89.19 °, γ = 61.61 °
Na: neighbours 5 to 8 O at 2.18–3.02 Å
La: neighbours 7 to 9 O at 2.25–3.40 Å
Sc: neighbours 6 O at 1.95–2.24 Å
P: neighbours 4 O at 1.51–1.57 Å
S: neighbours 4 O at 1.45–1.50 Å
O: neighbours 0 to 1 P at 1.51–1.57 Å, 0 to 1 Sc at 1.95–2.24 Å, 0 to 2 Na at 2.18–3.02 Å, 0 to 1 S at 1.45–1.50 Å, 0 to 2 La at 2.25–3.40 Å
Volume 516.3 Å³ per formula unit, formation energy -9711 kJ/mol

---

### NaLaSnP2SO12
Space group Cc (No. 9), 72 atoms in the conventional cell
Cell: a = 15.375 Å, b = 8.845 Å, c = 9.276 Å, β = 121.70 °
Na ×4 at 0.8584 0.8091 0.5284; neighbours 5 O at 2.25–2.48 Å
La ×4 at 0.1086 0.2653 0.0882; neighbours 6 O at 2.30–2.47 Å
Sn ×4 at 0.8937 0.7488 0.9573; neighbours 6 O at 1.98–2.13 Å
P ×4 at 0.9660 0.4790 0.2473; neighbours 4 O at 1.51–1.56 Å
P ×4 at 0.8702 0.9337 0.2518; neighbours 4 O at 1.50–1.56 Å
S ×4 at 0.1447 0.8559 0.2413; neighbours 4 O at 1.45–1.49 Å
O ×4 at 0.8931 0.5977 0.1148; neighbours 1 P at 1.56 Å, 1 Sn at 1.98 Å
O ×4 at 0.0549 0.7803 0.0942; neighbours 1 S at 1.49 Å, 1 Sn at 2.13 Å
O ×4 at 0.8732 0.9161 0.0876; neighbours 1 P at 1.56 Å, 1 Sn at 2.04 Å, 1 Na at 2.48 Å
O ×4 at 0.0633 0.4484 0.8847; neighbours 1 P at 1.51 Å, 1 La at 2.30 Å
O ×4 at 0.9554 0.1446 0.9042; neighbours 1 P at 1.50 Å, 1 La at 2.32 Å, 1 Na at 2.35 Å
O ×4 at 0.1305 0.1299 0.8830; neighbours 1 S at 1.45 Å, 1 La at 2.42 Å
O ×4 at 0.9020 0.5852 0.8173; neighbours 1 P at 1.54 Å, 1 Sn at 1.99 Å
O ×4 at 0.8810 0.8925 0.7791; neighbours 1 P at 1.55 Å, 1 Sn at 2.01 Å, 1 Na at 2.29 Å
O ×4 at 0.2333 0.2441 0.7870; neighbours 1 S at 1.49 Å, 1 Sn at 2.12 Å
O ×4 at 0.9900 0.3541 0.1607; neighbours 1 P at 1.52 Å, 1 Na at 2.25 Å, 1 La at 2.38 Å
O ×4 at 0.1614 0.0045 0.1928; neighbours 1 S at 1.45 Å, 1 La at 2.47 Å
O ×4 at 0.7704 0.8789 0.2305; neighbours 1 P at 1.52 Å, 1 La at 2.34 Å, 1 Na at 2.43 Å
Volume 268.3 Å³ per formula unit, formation energy -4258 kJ/mol